Isostructural Rb2ZF4, Z = Mn, Fe, Co, Ni, Cu and Zn, I4/mmm (No. 139) (computed, ±0.03 eV per atom)

Rb2MnF4: a 4.199 Å; c 13.771 Å; volume per formula unit 121.4 Å³; formation energy from the elements −21.19 eV per formula unit. Rb2FeF4: a 4.193 Å; c 13.472 Å; volume per formula unit 118.4 Å³; formation energy from the elements −19.66 eV per formula unit. Rb2CoF4: a 4.110 Å; c 13.621 Å; volume per formula unit 115.0 Å³; formation energy from the elements −19.25 eV per formula unit. Rb2NiF4: a 4.058 Å; c 13.600 Å; volume per formula unit 112.0 Å³; formation energy from the elements −19.13 eV per formula unit. Rb2CuF4: a 4.183 Å; c 13.177 Å; volume per formula unit 115.3 Å³; formation energy from the elements −17.85 eV per formula unit. Rb2ZnF4: a 4.098 Å; c 13.600 Å; volume per formula unit 114.2 Å³; formation energy from the elements −20.27 eV per formula unit.

Isostructural Rb2ACoF6, A = Li, Na and K, Fm-3m (No. 225)

| compound | a (Å) | A–F distance (Å) | formation energy (eV per formula unit) |
| --- | --- | --- | --- |
| Rb2LiCoF6 | 8.121 | 2.13 | -27.51 |
| Rb2NaCoF6 | 8.241 | 2.27 | -27.50 |
| Rb2KCoF6 | 8.614 | 2.47 | -27.30 |

Isostructural Rb2CuEF6, E = As, Sb and Bi, Fm-3m (No. 225)

- Rb2CuAsF6: a 8.532 Å, volume per formula unit 155.3 Å³, E–F distance 2.04 Å, formation energy from the elements -22.78 eV per formula unit
- Rb2CuSbF6: a 8.785 Å, volume per formula unit 169.5 Å³, E–F distance 2.17 Å, formation energy from the elements -23.56 eV per formula unit
- Rb2CuBiF6: a 8.870 Å, volume per formula unit 174.4 Å³, E–F distance 2.24 Å, formation energy from the elements -23.53 eV per formula unit